## Lowest-energy products of mixtures of solids, 0 K (calculated)

MnBr2 + GaBr3: no products of lower energy found
9 BaTe + 5 Tl2Te3 -> 9 BaTe2 + 2 Tl5Te3   -80 ± 120 kJ/mol

---

MnBr2 + AlBr3: no products of lower energy found
FeS + Nd2S3: no products of lower energy found
YI3 + Pd: no products of lower energy found